## Relaxed crystal structures (calculated, ±0.03 eV per atom)

### CaVSi2O6
Space group C2/c (No. 15), 40 atoms in the conventional cell
Cell: a = 9.864 Å, b = 8.973 Å, c = 5.209 Å, β = 104.68 °
Ca ×4 at 0.5000 0.8016 0.7500
V ×4 at 0.5000 0.4118 0.7500
Si ×8 at 0.7114 0.9065 0.2682
O ×8 at 0.6492 0.9790 0.5096
O ×8 at 0.6369 0.7526 0.1749
O ×8 at 0.8791 0.0915 0.8488
Volume 111.5 Å³ per formula unit, formation energy −31.13 eV per formula unit

### CaVSi4O15
Space group Cc (No. 9), 84 atoms in the conventional cell
Cell: a = 13.406 Å, b = 10.099 Å, c = 8.865 Å, β = 90.12 °
Ca ×4 at 0.5041 0.2623 0.2632
V ×4 at 0.5022 0.5636 0.4320
Si ×4 at 0.7880 0.9147 0.3948
Si ×4 at 0.2178 0.9149 0.3960
Si ×4 at 0.7872 0.8393 0.0615
Si ×4 at 0.2186 0.8390 0.0617
O ×4 at 0.9089 0.9271 0.3931
O ×4 at 0.0972 0.9305 0.3926
O ×4 at 0.4082 0.3535 0.0587
O ×4 at 0.5974 0.3504 0.0578
O ×4 at 0.7552 0.8067 0.5181
O ×4 at 0.2486 0.8053 0.5184
O ×4 at 0.7419 0.0560 0.4420
O ×4 at 0.2649 0.0553 0.4449
O ×4 at 0.7503 0.8696 0.2308
O ×4 at 0.2540 0.8655 0.2328
O ×4 at 0.5006 0.6463 0.2822
O ×4 at 0.4160 0.0729 0.1894
O ×4 at 0.5506 0.0232 0.3194
O ×4 at 0.4653 0.0188 0.7697
O ×4 at 0.5245 0.1533 0.4991
Volume 300.1 Å³ per formula unit, formation energy −49.31 eV per formula unit

### Ca3V2Si4O14
Space group C2/c (No. 15), 92 atoms in the conventional cell
Cell: a = 16.900 Å, b = 7.610 Å, c = 10.004 Å, β = 123.93 °
Ca ×8 at 0.7974 0.0320 0.5343
Ca ×4 at 0.0000 0.6563 0.2500
V ×4 at 0.0000 0.2001 0.2500
V ×4 at 0.5000 0.5000 0.0000
Si ×8 at 0.1740 0.2914 0.6508
Si ×8 at 0.6267 0.8398 0.1477
O ×8 at 0.9144 0.2011 0.4991
O ×8 at 0.0730 0.9688 0.7266
O ×8 at 0.9456 0.5933 0.8092
O ×8 at 0.9033 0.8300 0.4965
O ×8 at 0.2243 0.7239 0.8207
O ×8 at 0.8344 0.5044 0.4113
O ×8 at 0.3191 0.7890 0.6839
Volume 266.9 Å³ per formula unit, formation energy −73.23 eV per formula unit

### CaVSi4O14
Space group P2_1 (No. 4), 40 atoms in the conventional cell
Cell: a = 8.288 Å, b = 8.772 Å, c = 8.288 Å, β = 104.42 °
Ca ×2 at 0.2769 0.7697 0.7770
V ×2 at 0.5798 0.6174 0.0798
Si ×2 at 0.6399 0.6508 0.7050
Si ×2 at 0.2049 0.6507 0.1399
Si ×2 at 0.5566 0.9834 0.6106
Si ×2 at 0.1105 0.9835 0.0566
O ×2 at 0.5418 0.6623 0.8506
O ×2 at 0.3506 0.6623 0.0419
O ×2 at 0.4414 0.9875 0.7446
O ×2 at 0.2446 0.9875 0.9415
O ×2 at 0.5562 0.5220 0.5718
O ×2 at 0.0717 0.5219 0.0564
O ×2 at 0.8300 0.6037 0.7922
O ×2 at 0.2922 0.6037 0.3300
O ×2 at 0.6269 0.8118 0.6095
O ×2 at 0.1095 0.8118 0.1269
O ×2 at 0.6670 0.7644 0.1670
O ×2 at 0.0823 0.8790 0.4898
O ×2 at 0.9896 0.8795 0.5819
O ×2 at 0.1757 0.5554 0.6769
Volume 291.8 Å³ per formula unit, formation energy −50.04 eV per formula unit

### Ca3V2Si3O12
Space group C2/c (No. 15), 160 atoms in the conventional cell
Cell: a = 12.027 Å, b = 16.995 Å, c = 10.412 Å, β = 125.24 °
Ca ×8 at 0.4372 0.8124 0.8748
Ca ×8 at 0.8124 0.9376 0.6250
Ca ×4 at 0.5000 0.8741 0.2500
Ca ×4 at 0.5000 0.6250 0.7500
V ×4 at 0.7500 0.7500 0.5000
V ×4 at 0.7500 0.7500 0.0000
V ×4 at 0.5000 0.5000 0.5000
V ×4 at 0.0000 0.5000 0.0000
Si ×8 at 0.4365 0.6880 0.3740
Si ×8 at 0.6875 0.0630 0.3759
Si ×8 at 0.7491 0.3755 0.2481
O ×8 at 0.6473 0.9413 0.6967
O ×8 at 0.6862 0.6960 0.7931
O ×8 at 0.5924 0.7064 0.9927
O ×8 at 0.6431 0.8468 0.8850
O ×8 at 0.5491 0.7550 0.4114
O ×8 at 0.7637 0.3525 0.1054
O ×8 at 0.8894 0.4958 0.0876
O ×8 at 0.8486 0.0445 0.5106
O ×8 at 0.5941 0.8988 0.1084
O ×8 at 0.9894 0.9021 0.8835
O ×8 at 0.7984 0.8074 0.6931
O ×8 at 0.8599 0.0527 0.7986
Volume 217.3 Å³ per formula unit, formation energy −64.75 eV per formula unit

### CaVSi2O6
Space group Pbca (No. 61), 80 atoms in the conventional cell
Cell: a = 5.219 Å, b = 19.026 Å, c = 9.438 Å
Ca ×8 at 0.6615 0.1210 0.6495
V ×8 at 0.3220 0.6239 0.4706
Si ×8 at 0.5077 0.7303 0.1606
Si ×8 at 0.7158 0.0268 0.3341
O ×8 at 0.9969 0.1890 0.0151
O ×8 at 0.3342 0.4318 0.5372
O ×8 at 0.7158 0.5575 0.8509
O ×8 at 0.9036 0.4510 0.6940
O ×8 at 0.0224 0.3141 0.1482
O ×8 at 0.2062 0.2031 0.2784
Volume 117.2 Å³ per formula unit, formation energy −30.14 eV per formula unit

* * *

## Relaxed crystal structure (±0.7 kcal/mol per atom)

CaZn2V2Si2O10
Space group P1 (No. 1), 17 atoms in the conventional cell
Cell: a = 5.476 Å, b = 5.764 Å, c = 7.081 Å, α = 72.94 °, β = 70.01 °, γ = 89.93 °
Ca ×1 at 0.9309 0.9687 0.8024
V ×1 at 0.0181 0.5432 0.4851
V ×1 at 0.9352 0.4223 0.0417
Zn ×1 at 0.3277 0.2111 0.2612
Zn ×1 at 0.5320 0.6409 0.7843
Si ×1 at 0.6007 0.8239 0.2817
Si ×1 at 0.4349 0.1977 0.7077
O ×1 at 0.6860 0.6676 0.1204
O ×1 at 0.7181 0.7459 0.4670
O ×1 at 0.3074 0.3322 0.8893
O ×1 at 0.2840 0.2854 0.5392
O ×1 at 0.7466 0.2488 0.6187
O ×1 at 0.3402 0.9088 0.8253
O ×1 at 0.2844 0.8387 0.3704
O ×1 at 0.7046 0.1189 0.1358
O ×1 at 0.9015 0.5843 0.7730
O ×1 at 0.0990 0.4560 0.2257
Volume 199.6 Å³ per formula unit, formation energy −1030 kcal/mol